Crystal structure (computed, from a machine-learned potential, ±0.7 kcal/mol per atom)

BaCoS2
Space group P4/nmm (No. 129), 8 atoms in the conventional cell, origin choice 2
Cell: a = 4.524 Å, c = 8.894 Å
Ba ×2 at 0.2500 0.2500 0.1985; neighbours 9 S at 3.10–3.51 Å
Co ×2 at 0.2500 0.2500 0.5931; neighbours 5 S at 2.29–2.41 Å
S ×2 at 0.7500 0.7500 0.1500; neighbours 1 Co at 2.29 Å, 5 Ba at 3.10–3.23 Å
S ×2 at 0.2500 0.7500 0.5000; neighbours 4 Co at 2.41 Å, 4 Ba at 3.51 Å
Volume 91.0 Å³ per formula unit, formation energy -130 kcal/mol
Same arrangement of atoms: BaCuS2, BaNiS2, SrTiN2

---

Crystal structures (±5 kJ/mol per atom)

### Ho3Co2Ge4
Space group C2/m (No. 12), 18 atoms in the conventional cell
Cell: a = 10.512 Å, b = 4.116 Å, c = 7.930 Å, β = 107.56 °
Ho ×4 at 0.1237 0.5000 0.1932; neighbours 4 Co at 2.85–3.20 Å, 8 Ge at 2.92–3.26 Å, 6 Ho at 3.37–4.12 Å
Ho ×2 at 0.5000 0.5000 0.5000; neighbours 8 Ge at 2.94–3.30 Å, 4 Co at 3.66 Å, 8 Ho at 3.71–4.12 Å
Co ×4 at 0.1919 0.5000 0.8710; neighbours 4 Ge at 2.34–2.42 Å, 6 Ho at 2.85–3.66 Å, 2 Co at 2.90 Å
Ge ×4 at 0.4056 0.5000 0.0998; neighbours 3 Co at 2.34–2.42 Å, 6 Ho at 3.00–3.26 Å
Ge ×4 at 0.2910 0.0000 0.4211; neighbours 1 Co at 2.38 Å, 2 Ge at 2.68 Å, 6 Ho at 2.92–3.30 Å
Volume 163.5 Å³ per formula unit, formation energy -703 kJ/mol

---

### MgMo3WTe2Se4S2
Space group P1 (No. 1), 13 atoms in the conventional cell
Cell: a = 3.295 Å, b = 3.295 Å, c = 38.637 Å, α = 88.84 °, β = 88.20 °, γ = 60.00 °
Mg ×1 at 0.9813 0.4654 0.4513; neighbours 1 S at 2.73 Å, 1 Te at 3.10 Å
Te ×1 at 0.0407 0.4772 0.2731; neighbours 3 Mo at 2.68 Å, 6 Te at 3.29 Å
Te ×1 at 0.0081 0.4703 0.3709; neighbours 3 Mo at 2.68 Å, 1 Mg at 3.10 Å, 6 Te at 3.29 Å
Mo ×1 at 0.4999 0.1082 0.8898; neighbours 6 Se at 2.52 Å
Mo ×1 at 0.8892 0.4526 0.7229; neighbours 6 Se at 2.52 Å
Mo ×1 at 0.3578 0.8071 0.3220; neighbours 6 Te at 2.68 Å, 6 Mo at 3.29 Å
W ×1 at 0.6129 0.1233 0.5613; neighbours 6 S at 2.43 Å
Se ×1 at 0.5703 0.1223 0.6800; neighbours 3 Mo at 2.52 Å
Se ×1 at 0.8189 0.4385 0.9327; neighbours 3 Mo at 2.52 Å
Se ×1 at 0.8476 0.4446 0.8469; neighbours 3 Mo at 2.52 Å
Se ×1 at 0.5416 0.1164 0.7659; neighbours 3 Mo at 2.52 Å
S ×1 at 0.9331 0.4539 0.6006; neighbours 3 W at 2.43 Å
S ×1 at 0.9594 0.4594 0.5220; neighbours 3 W at 2.43 Å, 1 Mg at 2.73 Å
Volume 363.1 Å³ per formula unit, formation energy -707 kJ/mol

---

### NdCo
Space group C2/m (No. 12), 20 atoms in the conventional cell
Cell: a = 9.721 Å, b = 5.774 Å, c = 7.370 Å, β = 90.71 °
Nd ×4 at 0.6611 0.0000 0.1237; neighbours 7 Co at 2.96–3.20 Å, 10 Nd at 3.40–4.46 Å
Nd ×4 at 0.8414 0.0000 0.5698; neighbours 9 Co at 2.90–3.35 Å, 9 Nd at 3.26–4.49 Å
Nd ×2 at 0.5000 0.5000 0.0000; neighbours 4 Co at 2.72 Å, 10 Nd at 3.40–4.49 Å
Co ×2 at 0.5000 0.0000 0.5000; neighbours 4 Co at 2.40 Å, 8 Nd at 3.20–3.35 Å
Co ×8 at 0.3949 0.7863 0.2557; neighbours 3 Co at 2.40–3.31 Å, 7 Nd at 2.72–3.30 Å
Volume 41.4 Å³ per formula unit, formation energy -9 kJ/mol